Crystal structures (computed, ±1.2 kcal/mol per atom)

Fe3V5O16
Space group P1 (No. 1), 24 atoms in the conventional cell
Cell: a = 4.479 Å, b = 4.846 Å, c = 10.990 Å, α = 90.44 °, β = 93.27 °, γ = 90.49 °
V ×1 at 0.4889 0.4755 0.5886; neighbours 6 O at 1.72–2.21 Å
V ×1 at 0.4524 0.4933 0.0852; neighbours 6 O at 1.68–2.31 Å
V ×1 at 0.0224 0.9778 0.6625; neighbours 6 O at 1.71–2.23 Å
V ×1 at 0.9650 0.5085 0.3409; neighbours 6 O at 1.69–2.34 Å
V ×1 at 0.5537 0.0108 0.9136; neighbours 6 O at 1.69–2.33 Å
Fe ×1 at 0.9867 0.9819 0.1696; neighbours 6 O at 1.93–2.08 Å
Fe ×1 at 0.0144 0.5219 0.8332; neighbours 6 O at 1.91–2.15 Å
Fe ×1 at 0.4938 0.0142 0.4149; neighbours 6 O at 1.90–2.17 Å
O ×1 at 0.7300 0.6968 0.9388; neighbours 2 V at 1.74–2.31 Å, 1 Fe at 1.96 Å
O ×1 at 0.7374 0.6555 0.4396; neighbours 2 V at 1.69–2.21 Å, 1 Fe at 2.07 Å
O ×1 at 0.7228 0.1746 0.0543; neighbours 2 V at 1.85–2.01 Å, 1 Fe at 1.93 Å
O ×1 at 0.7276 0.1661 0.5645; neighbours 2 V at 1.87–1.90 Å, 1 Fe at 2.03 Å
O ×1 at 0.7763 0.6670 0.6849; neighbours 2 V at 1.86–1.88 Å, 1 Fe at 2.03 Å
O ×1 at 0.7624 0.6423 0.1897; neighbours 2 V at 1.89–1.96 Å, 1 Fe at 1.94 Å
O ×1 at 0.7651 0.1631 0.8100; neighbours 2 V at 1.69–2.23 Å, 1 Fe at 2.06 Å
O ×1 at 0.7789 0.1847 0.3085; neighbours 1 V at 1.79 Å, 2 Fe at 1.96–2.08 Å
O ×1 at 0.2408 0.3394 0.6860; neighbours 2 V at 1.72–2.01 Å, 1 Fe at 2.15 Å
O ×1 at 0.2489 0.3312 0.1866; neighbours 2 V at 1.68–2.34 Å, 1 Fe at 2.05 Å
O ×1 at 0.2388 0.8603 0.8112; neighbours 2 V at 1.89–1.94 Å, 1 Fe at 1.94 Å
O ×1 at 0.2111 0.8162 0.3118; neighbours 1 V at 1.89 Å, 2 Fe at 1.90–1.99 Å
O ×1 at 0.2848 0.3268 0.9417; neighbours 2 V at 1.88–1.99 Å, 1 Fe at 1.91 Å
O ×1 at 0.2612 0.3518 0.4383; neighbours 2 V at 1.83–1.98 Å, 1 Fe at 1.97 Å
O ×1 at 0.2645 0.8371 0.5648; neighbours 2 V at 1.71–2.04 Å, 1 Fe at 2.17 Å
O ×1 at 0.2724 0.8034 0.0604; neighbours 2 V at 1.73–2.33 Å, 1 Fe at 2.00 Å
Volume 238.1 Å³ per formula unit, formation energy -1196 kcal/mol

MgMn3TeO8
Space group Cm (No. 8), 26 atoms in the conventional cell
Cell: a = 10.402 Å, b = 6.001 Å, c = 6.245 Å, β = 125.79 °
Mg ×2 at 0.1295 0.0000 0.4205; neighbours 4 O at 1.98–2.07 Å
Mn ×4 at 0.2483 0.7449 0.9915; neighbours 6 O at 1.85–2.30 Å
Mn ×2 at 0.5070 0.0000 0.0090; neighbours 6 O at 2.08–2.20 Å
Te ×2 at 0.9995 0.5000 0.5090; neighbours 6 O at 1.89–1.98 Å
O ×2 at 0.2565 0.0000 0.8103; neighbours 3 Mn at 1.94–2.13 Å, 1 Mg at 1.98 Å
O ×4 at 0.9864 0.2755 0.2652; neighbours 1 Te at 1.98 Å, 2 Mn at 2.03–2.20 Å, 1 Mg at 2.05 Å
O ×2 at 0.7710 0.5000 0.2879; neighbours 1 Te at 1.93 Å, 1 Mg at 2.07 Å, 2 Mn at 2.30 Å
O ×4 at 0.0157 0.2758 0.7417; neighbours 1 Te at 1.91 Å, 2 Mn at 1.97–2.19 Å
O ×2 at 0.2233 0.5000 0.7114; neighbours 1 Te at 1.89 Å, 2 Mn at 2.18 Å
O ×2 at 0.7479 0.0000 0.1718; neighbours 3 Mn at 1.85–2.08 Å
Volume 158.1 Å³ per formula unit, formation energy -566 kcal/mol

CsMg14Ga
Space group P-6m2 (No. 187), 16 atoms in the conventional cell
Cell: a = 6.514 Å, c = 10.756 Å
Cs ×1 at 0.0000 0.0000 0.0000; neighbours 18 Mg at 3.26–4.57 Å
Mg ×3 at 0.0087 0.5043 0.0000; neighbours 10 Mg at 3.17–3.49 Å, 2 Cs at 3.26 Å
Mg ×3 at 0.9882 0.4941 0.5000; neighbours 10 Mg at 3.08–3.37 Å, 2 Ga at 3.26 Å
Mg ×6 at 0.1687 0.8313 0.2752; neighbours 1 Ga at 3.08 Å, 10 Mg at 3.08–3.49 Å, 1 Cs at 3.52 Å
Mg ×2 at 0.6667 0.3333 0.2421; neighbours 12 Mg at 3.24–3.31 Å, 3 Cs at 4.57 Å
Ga ×1 at 0.0000 0.0000 0.5000; neighbours 12 Mg at 3.08–3.26 Å
Volume 395.2 Å³ per formula unit, formation energy 60 kcal/mol

LiNiPO4
Space group Pna2_1 (No. 33), 28 atoms in the conventional cell
Cell: a = 7.846 Å, b = 8.794 Å, c = 4.810 Å
Li ×4 at 0.5499 0.1129 0.9367; neighbours 3 O at 1.94–2.03 Å
Ni ×4 at 0.1665 0.9768 0.9961; neighbours 5 O at 1.93–2.16 Å
P ×4 at 0.7201 0.3525 0.5622; neighbours 4 O at 1.52–1.56 Å
O ×4 at 0.5538 0.4276 0.6704; neighbours 1 P at 1.55 Å, 2 Ni at 1.97–1.99 Å
O ×4 at 0.6408 0.9525 0.2023; neighbours 1 P at 1.56 Å, 2 Li at 1.96–2.03 Å, 1 Ni at 2.16 Å
O ×4 at 0.7361 0.3537 0.2477; neighbours 1 P at 1.52 Å, 1 Ni at 2.00 Å
O ×4 at 0.7179 0.1904 0.6768; neighbours 1 P at 1.53 Å, 1 Ni at 1.93 Å, 1 Li at 1.94 Å
Volume 83.0 Å³ per formula unit, formation energy -357 kcal/mol

MgTi3O6
Space group P1 (No. 1), 10 atoms in the conventional cell
Cell: a = 4.809 Å, b = 5.200 Å, c = 5.544 Å, α = 79.88 °, β = 73.45 °, γ = 83.32 °
Mg ×1 at 0.9206 0.1055 0.0590; neighbours 5 O at 1.99–2.16 Å
Ti ×1 at 0.1148 0.9221 0.5431; neighbours 5 O at 1.93–2.04 Å, 1 Ti at 2.75 Å
Ti ×1 at 0.4615 0.7109 0.9391; neighbours 5 O at 1.78–2.29 Å
Ti ×1 at 0.4737 0.3213 0.4659; neighbours 4 O at 1.82–1.98 Å, 1 Ti at 2.75 Å
O ×1 at 0.8446 0.1780 0.4196; neighbours 2 Ti at 1.82–1.93 Å, 1 Mg at 2.02 Å
O ×1 at 0.5667 0.3845 0.0899; neighbours 2 Ti at 1.84–1.98 Å, 1 Mg at 2.09 Å
O ×1 at 0.7939 0.8640 0.8745; neighbours 2 Ti at 1.78–2.04 Å, 1 Mg at 2.00 Å
O ×1 at 0.1809 0.7937 0.2224; neighbours 2 Ti at 1.84–1.94 Å, 1 Mg at 2.16 Å
O ×1 at 0.3740 0.6229 0.6477; neighbours 3 Ti at 1.92–1.99 Å
O ×1 at 0.2693 0.0971 0.7627; neighbours 3 Ti at 1.92–2.29 Å, 1 Mg at 1.99 Å
Volume 130.5 Å³ per formula unit, formation energy -685 kcal/mol

Ba2ZrC8O19
Space group P-1 (No. 2), 60 atoms in the conventional cell
Cell: a = 7.849 Å, b = 8.795 Å, c = 14.674 Å, α = 81.08 °, β = 82.82 °, γ = 68.91 °
Ba ×2 at 0.7484 0.7268 0.4325; neighbours 11 O at 2.70–3.35 Å
Ba ×2 at 0.8511 0.3912 0.9527; neighbours 9 O at 2.68–3.15 Å
Zr ×2 at 0.3121 0.8394 0.2514; neighbours 8 O at 2.15–2.23 Å
C ×2 at 0.3939 0.5356 0.3928; neighbours 2 O at 1.22–1.29 Å, 1 C at 1.54 Å
C ×2 at 0.1697 0.0706 0.3981; neighbours 2 O at 1.22–1.28 Å, 1 C at 1.54 Å
C ×2 at 0.1915 0.5824 0.3752; neighbours 2 O at 1.24–1.27 Å, 1 C at 1.54 Å
C ×2 at 0.3758 0.0429 0.3826; neighbours 2 O at 1.22–1.28 Å, 1 C at 1.54 Å
C ×2 at 0.6604 0.6462 0.1413; neighbours 2 O at 1.23–1.27 Å, 1 C at 1.54 Å
C ×2 at 0.0416 0.0502 0.1112; neighbours 2 O at 1.22–1.29 Å, 1 C at 1.55 Å
C ×2 at 0.5253 0.5593 0.1334; neighbours 2 O at 1.23–1.28 Å, 1 C at 1.54 Å
C ×2 at 0.1650 0.1498 0.1194; neighbours 2 O at 1.24–1.27 Å, 1 C at 1.55 Å
O ×2 at 0.4684 0.4101 0.4422; neighbours 1 C at 1.22 Å, 1 Ba at 2.78 Å
O ×2 at 0.0767 0.1536 0.4581; neighbours 1 C at 1.22 Å, 1 Ba at 2.77 Å
O ×2 at 0.1023 0.5005 0.4189; neighbours 1 C at 1.24 Å, 2 Ba at 2.78 Å
O ×2 at 0.4462 0.1105 0.4256; neighbours 1 C at 1.22 Å, 2 Ba at 2.70–3.35 Å
O ×2 at 0.1265 0.7081 0.3173; neighbours 1 C at 1.27 Å, 1 Zr at 2.21 Å, 1 Ba at 3.19 Å
O ×2 at 0.4638 0.9389 0.3259; neighbours 1 C at 1.28 Å, 1 Zr at 2.18 Å, 1 Ba at 2.81 Å
O ×2 at 0.4649 0.6422 0.3525; neighbours 1 C at 1.29 Å, 1 Zr at 2.19 Å, 1 Ba at 3.00 Å
O ×2 at 0.1180 0.9964 0.3442; neighbours 1 C at 1.28 Å, 1 Zr at 2.15 Å
O ×2 at 0.5928 0.7710 0.1845; neighbours 1 C at 1.27 Å, 1 Zr at 2.21 Å
O ×2 at 0.0993 0.9038 0.1539; neighbours 1 C at 1.29 Å, 1 Zr at 2.20 Å, 1 Ba at 3.12 Å
O ×2 at 0.3678 0.6236 0.1752; neighbours 1 C at 1.28 Å, 1 Zr at 2.23 Å, 1 Ba at 2.74 Å
O ×2 at 0.2968 0.0742 0.1698; neighbours 1 C at 1.27 Å, 1 Zr at 2.19 Å
O ×2 at 0.5653 0.4458 0.0863; neighbours 1 C at 1.23 Å, 2 Ba at 2.74–3.15 Å
O ×2 at 0.1284 0.2900 0.0779; neighbours 1 C at 1.24 Å, 2 Ba at 2.83 Å
O ×2 at 0.8172 0.5907 0.1049; neighbours 1 C at 1.23 Å, 2 Ba at 2.69–2.98 Å
O ×2 at 0.9066 0.1111 0.0666; neighbours 1 C at 1.22 Å, 1 Ba at 2.68 Å
O ×2 at 0.8415 0.4193 0.3112; neighbours 1 O at 1.21 Å, 1 Ba at 3.28 Å
O ×2 at 0.7733 0.0431 0.3233; neighbours 1 Ba at 3.05 Å
O ×2 at 0.9896 0.3663 0.2703; neighbours 1 O at 1.21 Å
Volume 465.5 Å³ per formula unit, formation energy -1126 kcal/mol